# Relaxed crystal structures (calculated, from a machine-learned potential, ±1.2 kcal/mol per atom)

### CsNO3
Space group Pa-3 (No. 205), 40 atoms in the conventional cell
Cell: a = 8.892 Å
Cs ×4 at 0.5000 0.5000 0.0000
Cs ×4 at 0.0000 0.0000 0.5000
N ×8 at 0.2069 0.7931 0.2931
O ×24 at 0.0904 0.7371 0.2373
Volume 87.9 Å³ per formula unit, formation energy -121 kcal/mol

---

### MgSb
Space group Amm2 (No. 38), 12 atoms in the conventional cell
Cell: a = 5.369 Å, b = 3.276 Å, c = 17.005 Å
Mg ×2 at 0.5000 0.0000 0.9930
Mg ×2 at 0.5000 0.5000 0.8284
Mg ×2 at 0.0000 0.0000 0.8989
Sb ×2 at 0.5000 0.0000 0.6406
Sb ×2 at 0.0000 0.0000 0.5477
Sb ×2 at 0.0000 0.5000 0.7582
Volume 49.8 Å³ per formula unit, formation energy -3 kcal/mol